# Crystal structures (calculated, from a machine-learned potential, ±1.2 kcal/mol per atom)

SrCu3Ti4O12
Space group Im-3 (No. 204), 40 atoms in the conventional cell
Cell: a = 7.399 Å
Sr ×2 at 0.5000 0.5000 0.5000; neighbours 12 O at 2.62 Å
Ti ×8 at 0.7500 0.7500 0.7500; neighbours 6 O at 1.96 Å
Cu ×6 at 0.0000 0.5000 0.0000; neighbours 4 O at 1.97 Å
O ×24 at 0.8046 0.5000 0.6810; neighbours 2 Ti at 1.96 Å, 1 Cu at 1.97 Å, 1 Sr at 2.62 Å
Volume 202.5 Å³ per formula unit, formation energy -1197 kcal/mol
Same arrangement of atoms: Cu3MnV4O12, CaPd3Ti4O12, Cu3TbMn4O12, CdCu3Ti4O12

---

KY2F7
Space group C2/m (No. 12), 80 atoms in the conventional cell
Cell: a = 14.236 Å, b = 7.972 Å, c = 11.901 Å, β = 125.38 °
K ×4 at 0.7372 0.0000 0.9792; neighbours 10 F at 2.64–2.87 Å
K ×4 at 0.7331 0.5000 0.6531; neighbours 14 F at 2.63–3.39 Å
Y ×4 at 0.0000 0.7410 0.0000; neighbours 8 F at 2.20–2.40 Å
Y ×4 at 0.7598 0.0000 0.6785; neighbours 8 F at 2.19–2.36 Å
Y ×8 at 0.4977 0.2631 0.3179; neighbours 8 F at 2.19–2.39 Å
F ×8 at 0.3826 0.2639 0.7626; neighbours 3 Y at 2.31–2.39 Å, 1 K at 2.73 Å
F ×8 at 0.3973 0.2654 0.0832; neighbours 2 Y at 2.20–2.29 Å, 2 K at 2.64–2.66 Å
F ×4 at 0.5043 0.0000 0.7359; neighbours 2 Y at 2.19 Å, 2 K at 2.87–3.39 Å
F ×4 at 0.3946 0.5000 0.2486; neighbours 2 Y at 2.24 Å, 2 K at 2.64–2.67 Å
F ×4 at 0.1057 0.5000 0.0748; neighbours 2 Y at 2.28 Å, 2 K at 2.67–2.70 Å
F ×8 at 0.6633 0.1680 0.5004; neighbours 2 Y at 2.19–2.22 Å, 2 K at 3.03–3.23 Å
F ×4 at 0.5000 0.3236 0.5000; neighbours 2 Y at 2.20 Å, 2 K at 3.05 Å
F ×4 at 0.8949 0.0000 0.9128; neighbours 3 Y at 2.29–2.40 Å, 1 K at 2.78 Å
F ×8 at 0.6740 0.1705 0.7403; neighbours 2 Y at 2.22–2.24 Å, 2 K at 2.79–3.11 Å
F ×4 at 0.6130 0.5000 0.3820; neighbours 3 Y at 2.30–2.32 Å, 1 K at 2.63 Å
Volume 137.6 Å³ per formula unit, formation energy -976 kcal/mol

---

RbNa2B6ClO10
Space group P2_12_12_1 (No. 19), 80 atoms in the conventional cell
Cell: a = 8.318 Å, b = 9.554 Å, c = 12.676 Å
Rb ×4 at 0.0245 0.2544 0.2354; neighbours 8 O at 2.94–3.69 Å, 2 Cl at 3.19–3.23 Å
Na ×4 at 0.2414 0.0041 0.4631; neighbours 6 O at 2.45–2.98 Å, 1 Cl at 2.84 Å
Na ×4 at 0.0460 0.2157 0.7406; neighbours 4 O at 2.27–2.59 Å, 1 Cl at 2.71 Å
B ×4 at 0.9566 0.2400 0.9773; neighbours 3 O at 1.35–1.37 Å
B ×4 at 0.0377 0.2638 0.5115; neighbours 3 O at 1.35–1.37 Å
B ×4 at 0.2976 0.5050 0.2714; neighbours 3 O at 1.36 Å
B ×4 at 0.2880 0.3669 0.4384; neighbours 4 O at 1.43–1.52 Å
B ×4 at 0.3849 0.5010 0.0780; neighbours 4 O at 1.43–1.51 Å
B ×4 at 0.7143 0.1365 0.0608; neighbours 4 O at 1.43–1.51 Å
Cl ×4 at 0.7642 0.4831 0.3133; neighbours 2 Na at 2.71–2.84 Å, 2 Rb at 3.19–3.23 Å
O ×4 at 0.2112 0.5014 0.4773; neighbours 3 B at 1.51 Å
O ×4 at 0.2759 0.5027 0.1654; neighbours 2 B at 1.36–1.43 Å, 2 Rb at 3.28–3.69 Å
O ×4 at 0.8179 0.2524 0.0340; neighbours 2 B at 1.36–1.44 Å, 1 Na at 2.45 Å, 1 Rb at 3.08 Å
O ×4 at 0.1733 0.2539 0.4512; neighbours 2 B at 1.37–1.45 Å, 1 Na at 2.46 Å, 1 Rb at 3.00 Å
O ×4 at 0.9912 0.1222 0.9198; neighbours 2 B at 1.37–1.47 Å, 2 Na at 2.48–2.59 Å
O ×4 at 0.0573 0.3503 0.9846; neighbours 2 B at 1.35–1.43 Å, 1 Na at 2.96 Å, 1 Rb at 3.32 Å
O ×4 at 0.3153 0.3820 0.3247; neighbours 2 B at 1.36–1.47 Å, 1 Na at 2.29 Å, 1 Rb at 2.94 Å
O ×4 at 0.9350 0.1549 0.5048; neighbours 2 B at 1.35–1.43 Å, 1 Na at 2.98 Å, 1 Rb at 3.62 Å
O ×4 at 0.2906 0.6295 0.3236; neighbours 2 B at 1.36–1.47 Å, 1 Na at 2.27 Å, 1 Rb at 2.97 Å
O ×4 at 0.0103 0.3757 0.5769; neighbours 2 B at 1.37–1.47 Å, 2 Na at 2.57–2.59 Å
Volume 251.8 Å³ per formula unit, formation energy -1220 kcal/mol

---

Mg54Ag17
Space group Immm (No. 71), 142 atoms in the conventional cell
Cell: a = 14.048 Å, b = 14.108 Å, c = 14.547 Å
Mg ×8 at 0.8720 0.6066 0.5000; neighbours 4 Ag at 2.68–3.03 Å, 7 Mg at 3.01–3.29 Å
Mg ×8 at 0.6750 0.8914 0.5000; neighbours 2 Ag at 2.61–2.90 Å, 10 Mg at 3.03–3.34 Å
Mg ×8 at 0.5000 0.3176 0.9015; neighbours 4 Ag at 2.78 Å, 7 Mg at 2.86–3.35 Å
Mg ×8 at 0.0000 0.6794 0.1038; neighbours 2 Ag at 2.66–2.95 Å, 10 Mg at 3.02–3.27 Å
Mg ×8 at 0.1113 0.5000 0.8312; neighbours 2 Ag at 2.71–2.91 Å, 10 Mg at 3.03–3.20 Å
Mg ×4 at 0.0000 0.8849 0.0000; neighbours 4 Ag at 3.12–3.15 Å, 11 Mg at 3.23–3.27 Å
Mg ×16 at 0.6887 0.6899 0.6087; neighbours 4 Ag at 2.94–3.21 Å, 10 Mg at 3.05–3.40 Å
Mg ×16 at 0.6920 0.6135 0.8214; neighbours 4 Ag at 2.94–3.23 Å, 10 Mg at 3.06–3.40 Å
Mg ×16 at 0.6185 0.8187 0.7861; neighbours 3 Ag at 2.89–3.55 Å, 10 Mg at 3.05–3.33 Å
Mg ×4 at 0.6135 0.5000 0.0000; neighbours 4 Ag at 2.94–3.02 Å, 11 Mg at 3.19–3.35 Å
Mg ×4 at 0.5000 0.0000 0.8547; neighbours 2 Ag at 2.84 Å, 10 Mg at 3.12–3.21 Å
Mg ×8 at 0.6024 0.5000 0.6643; neighbours 5 Ag at 2.68–2.84 Å, 7 Mg at 2.88–3.23 Å
Ag ×8 at 0.8323 0.7927 0.5000; neighbours 11 Mg at 2.61–3.55 Å
Ag ×8 at 0.0000 0.8329 0.2104; neighbours 11 Mg at 2.66–3.23 Å, 1 Ag at 2.93 Å
Ag ×8 at 0.7010 0.0000 0.1663; neighbours 11 Mg at 2.71–3.21 Å, 1 Ag at 2.87 Å
Ag ×4 at 0.0000 0.0000 0.6700; neighbours 10 Mg at 2.78–3.14 Å, 2 Ag at 2.93 Å
Ag ×4 at 0.8108 0.0000 0.0000; neighbours 10 Mg at 2.68–3.12 Å, 2 Ag at 2.87 Å
Ag ×2 at 0.0000 0.5000 0.0000; neighbours 12 Mg at 2.90–2.95 Å
Volume 1441.5 Å³ per formula unit, formation energy -177 kcal/mol

---

Zr3Co8Si
Space group R3m (No. 160), 36 atoms in the conventional cell
Cell: a = 4.841 Å, c = 23.528 Å
Zr ×3 at 0.6667 0.3333 0.7102; neighbours 12 Co at 2.83–2.85 Å, 4 Zr at 3.02–3.05 Å
Zr ×3 at 0.0000 0.0000 0.9914; neighbours 12 Co at 2.73–3.04 Å, 1 Si at 2.95 Å, 3 Zr at 3.05 Å
Zr ×3 at 0.6667 0.3333 0.8387; neighbours 12 Co at 2.72–2.87 Å, 3 Si at 2.87 Å, 1 Zr at 3.02 Å
Co ×9 at 0.4993 0.5007 0.9378; neighbours 6 Co at 2.37–2.43 Å, 4 Zr at 2.72–2.85 Å, 2 Si at 2.95 Å
Co ×9 at 0.1661 0.8339 0.7728; neighbours 6 Co at 2.41–2.43 Å, 1 Si at 2.60 Å, 5 Zr at 2.83–3.04 Å
Co ×3 at 0.3333 0.6667 0.8562; neighbours 6 Co at 2.37–2.41 Å, 3 Si at 2.80 Å, 3 Zr at 2.82 Å
Co ×3 at 0.0000 0.0000 0.6889; neighbours 6 Co at 2.41–2.43 Å, 6 Zr at 2.84–2.89 Å
Si ×3 at 0.0000 0.0000 0.8661; neighbours 12 Co at 2.60–2.95 Å, 4 Zr at 2.87–2.95 Å
Volume 159.1 Å³ per formula unit, formation energy -76 kcal/mol
Same arrangement of atoms: Sr3CaAl8, Zr3MnCo8, Zr3TiFe8, Nb3Co8Al

---

UPTe
Space group I4/mmm (No. 139), 12 atoms in the conventional cell
Cell: a = 4.073 Å, c = 16.869 Å
U ×4 at 0.5000 0.5000 0.3867; neighbours 4 P at 2.79 Å, 5 Te at 3.14–3.37 Å, 5 U at 3.82–4.07 Å
Te ×4 at 0.0000 0.0000 0.3131; neighbours 5 U at 3.14–3.37 Å
P ×4 at 0.5000 0.0000 0.5000; neighbours 4 U at 2.79 Å
Volume 70.0 Å³ per formula unit, formation energy -73 kcal/mol

---

SnS2
Space group I-42d (No. 122), 12 atoms in the conventional cell
Cell: a = 5.523 Å, c = 10.318 Å
Sn ×4 at 0.5000 0.0000 0.2500; neighbours 4 S at 2.39 Å
S ×8 at 0.2336 0.2500 0.1250; neighbours 2 Sn at 2.39 Å
Volume 78.7 Å³ per formula unit, formation energy -30 kcal/mol
Same arrangement of atoms: CrS2, ZnCl2, FeS2, CoS2

---

CaZn2P2O10
Space group C2/c (No. 15), 60 atoms in the conventional cell
Cell: a = 17.371 Å, b = 7.437 Å, c = 6.651 Å, β = 109.33 °
Ca ×4 at 0.0000 0.3804 0.7500; neighbours 8 O at 2.25–2.84 Å
Zn ×8 at 0.2134 0.9904 0.4689; neighbours 4 O at 1.91–1.98 Å
P ×8 at 0.1488 0.6778 0.6702; neighbours 4 O at 1.51–1.57 Å
O ×8 at 0.0738 0.5586 0.6094; neighbours 1 P at 1.52 Å, 2 Ca at 2.25–2.35 Å
O ×8 at 0.2275 0.5583 0.7326; neighbours 1 P at 1.57 Å, 2 Zn at 1.97 Å
O ×8 at 0.3482 0.7013 0.1447; neighbours 1 P at 1.51 Å, 1 Zn at 1.91 Å
O ×8 at 0.4781 0.5628 0.9629; neighbours 1 O at 1.20 Å, 1 Ca at 2.84 Å
O ×8 at 0.1446 0.7829 0.4663; neighbours 1 P at 1.55 Å, 1 Zn at 1.95 Å, 1 Ca at 2.73 Å
Volume 202.7 Å³ per formula unit, formation energy -782 kcal/mol